# Crystal structure (calculated, machine-learned potential, ±3 kJ/mol per atom)

Pb7NdF17
Space group R3m (No. 160), 75 atoms in the conventional cell
Cell: a = 4.115 Å, c = 82.067 Å
Nd ×3 at 0.6667 0.3333 0.6833
Pb ×3 at 0.0000 0.0000 0.9773
Pb ×3 at 0.6667 0.3333 0.9358
Pb ×3 at 0.3333 0.6667 0.8937
Pb ×3 at 0.6667 0.3333 0.8100
Pb ×3 at 0.0000 0.0000 0.8519
Pb ×3 at 0.3333 0.6667 0.7683
Pb ×3 at 0.0000 0.0000 0.7259
F ×3 at 0.6667 0.3333 0.9659
F ×3 at 0.0000 0.0000 0.8830
F ×3 at 0.0000 0.0000 0.9472
F ×3 at 0.3333 0.6667 0.9253
F ×3 at 0.6667 0.3333 0.8413
F ×3 at 0.6667 0.3333 0.9042
F ×3 at 0.3333 0.6667 0.7992
F ×3 at 0.3333 0.6667 0.8627
F ×3 at 0.0000 0.0000 0.7582
F ×3 at 0.0000 0.0000 0.8206
F ×3 at 0.6667 0.3333 0.7128
F ×3 at 0.6667 0.3333 0.7791
F ×3 at 0.3333 0.6667 0.7359
F ×3 at 0.3333 0.6667 0.6827
F ×3 at 0.0000 0.0000 0.6974
F ×3 at 0.0000 0.0000 0.6684
F ×3 at 0.6667 0.3333 0.6542
Volume 401.0 Å³ per formula unit, formation energy -6348 kJ/mol

* * *

# Crystal structures (±0.03 eV/atom)

### Pb8NdF19
Space group P1 (No. 1), 28 atoms in the conventional cell
Cell: a = 4.100 Å, b = 4.113 Å, c = 30.406 Å, α = 90.07 °, β = 93.69 °, γ = 119.81 °
Nd ×1 at 0.9392 0.4727 0.8837; neighbours 11 F at 2.36–2.71 Å
Pb ×1 at 0.7170 0.8672 0.9912; neighbours 7 F at 2.40–2.69 Å
Pb ×1 at 0.1099 0.5510 0.0987; neighbours 7 F at 2.43–2.58 Å
Pb ×1 at 0.5100 0.2542 0.2107; neighbours 8 F at 2.49–2.57 Å
Pb ×1 at 0.9175 0.9590 0.3247; neighbours 8 F at 2.52–2.63 Å
Pb ×1 at 0.3251 0.6651 0.4379; neighbours 8 F at 2.52–2.59 Å
Pb ×1 at 0.7319 0.3714 0.5512; neighbours 8 F at 2.51–2.59 Å
Pb ×1 at 0.1365 0.0768 0.6651; neighbours 8 F at 2.45–2.62 Å
Pb ×1 at 0.5409 0.7818 0.7778; neighbours 7 F at 2.50–2.57 Å
F ×1 at 0.4507 0.2261 0.1285; neighbours 4 Pb at 2.49–2.58 Å
F ×1 at 0.7473 0.8762 0.0732; neighbours 4 Pb at 2.45–2.54 Å
F ×1 at 0.1569 0.5779 0.1788; neighbours 4 Pb at 2.43–2.57 Å
F ×1 at 0.2685 0.6342 0.3526; neighbours 4 Pb at 2.52–2.59 Å
F ×1 at 0.8615 0.9290 0.2379; neighbours 4 Pb at 2.51–2.63 Å
F ×1 at 0.5650 0.2831 0.2952; neighbours 4 Pb at 2.53–2.56 Å
F ×1 at 0.6765 0.3406 0.4659; neighbours 4 Pb at 2.52–2.59 Å
F ×1 at 0.9726 0.9891 0.4079; neighbours 4 Pb at 2.52–2.55 Å
F ×1 at 0.0826 0.0465 0.5786; neighbours 4 Pb at 2.51–2.62 Å
F ×1 at 0.4885 0.7529 0.6952; neighbours 4 Pb at 2.50–2.55 Å
F ×1 at 0.3798 0.6954 0.5212; neighbours 4 Pb at 2.53–2.55 Å
F ×1 at 0.7848 0.4016 0.6358; neighbours 4 Pb at 2.53–2.56 Å
F ×1 at 0.8902 0.4549 0.8044; neighbours 1 Nd at 2.40 Å, 3 Pb at 2.50 Å
F ×1 at 0.1869 0.1042 0.7459; neighbours 4 Pb at 2.45–2.57 Å
F ×1 at 0.2788 0.1485 0.9227; neighbours 3 Nd at 2.60–2.71 Å
F ×1 at 0.2477 0.1330 0.8426; neighbours 3 Nd at 2.66–2.71 Å
F ×1 at 0.6013 0.8068 0.8824; neighbours 3 Nd at 2.36–2.39 Å
F ×1 at 0.9847 0.5020 0.9623; neighbours 1 Nd at 2.38 Å, 3 Pb at 2.45–2.69 Å
F ×1 at 0.3564 0.1898 0.0222; neighbours 3 Pb at 2.40–2.64 Å
Volume 443.6 Å³ per formula unit, formation energy -2.586 eV/atom

### Nd2S2F
Space group C2/m (No. 12), 10 atoms in the conventional cell
Cell: a = 9.620 Å, b = 3.965 Å, c = 5.648 Å, β = 97.79 °
Nd ×4 at 0.6302 0.5000 0.7261; neighbours 2 F at 2.59 Å, 5 S at 2.80–2.88 Å
S ×4 at 0.6629 0.5000 0.2262; neighbours 5 Nd at 2.80–2.88 Å
F ×2 at 0.5000 0.0000 0.5000; neighbours 4 Nd at 2.59 Å
Volume 106.7 Å³ per formula unit, formation energy -2.694 eV/atom

### Nd2Se2F
Space group C2/m (No. 12), 10 atoms in the conventional cell
Cell: a = 7.527 Å, b = 5.699 Å, c = 5.855 Å, β = 98.20 °
Nd ×4 at 0.7689 0.0000 0.7330; neighbours 1 F at 2.27 Å, 5 Se at 2.92–3.00 Å
Se ×4 at 0.8311 0.0000 0.2376; neighbours 5 Nd at 2.92–3.00 Å
F ×2 at 0.5000 0.0000 0.5000; neighbours 2 Nd at 2.27 Å
Volume 124.3 Å³ per formula unit, formation energy -2.544 eV/atom

### NdTeF
Space group P4/nmm (No. 129), 6 atoms in the conventional cell, origin choice 2
Cell: a = 4.163 Å, c = 7.467 Å
Nd ×2 at 0.2500 0.2500 0.8025; neighbours 4 F at 2.55 Å, 6 Te at 3.17–4.14 Å
Te ×2 at 0.7500 0.7500 0.6433; neighbours 6 Nd at 3.17–4.14 Å
F ×2 at 0.2500 0.7500 0.0000; neighbours 4 Nd at 2.55 Å
Volume 64.7 Å³ per formula unit, formation energy -2.869 eV/atom